Lowest-energy products of mixtures of solids, 0 K (computed, from a machine-learned potential)

Rb2O + Dy2O3 → 2 RbDyO2   -1.28 ± 0.13 eV
3 FeS + 2 Cr → 3 Fe + Cr2S3   -1.80 ± 0.3 eV
SmBr3 + FeBr2: no products of lower energy found
YbCl3 + CuCl2: no products of lower energy found
ReSe2 + Sm2Se3: no products of lower energy found
3 PCl5 + 5 Ac → 3 P + 5 AcCl3   -43.86 ± 0.5 eV
HgO + Au2O3: no products of lower energy found
Sm2Se3 + Sn: no products of lower energy found
2 VF5 + 3 Cr → 3 CrF2 + 2 VF2   -10.63 ± 0.3 eV
3 HfS2 + 4 Nd → Hf2S + HfS + 4 NdS   -10.11 ± 0.4 eV

---

Ce2Te3 + Nd2Te3: no products of lower energy found

GeO2 + CO2: no products of lower energy found

ZnTe + Ho2Te3: no products of lower energy found

LaCl3 + Pr: no products of lower energy found

GeS2 + Tc → Ge + TcS2
Formation energies (kJ/mol): GeS2 -128; Tc 0; Ge 0; TcS2 -200.
ΔE = 1×(0) + 1×(-200) − 1×(-128) − 1×(0) = -72 ± 13 kJ/mol

RuF3 + Nd → Ru + NdF3
Formation energies (kJ/mol): RuF3 -636; Nd 0; Ru 0; NdF3 -1699.
ΔE = 1×(0) + 1×(-1699) − 1×(-636) − 1×(0) = -1063 ± 10 kJ/mol

Pr2Se3 + Pt: no products of lower energy found

BN + Be3N2: no products of lower energy found

---

Tb2Se3 + Pm2Se3: no products of lower energy found

2 HgO + Th -> 2 Hg + ThO2
Formation energies (kcal/mol): HgO -21.4; Th 0.0; Hg 0.0; ThO2 -295.0.
ΔE = 2×(0.0) + 1×(-295.0) − 2×(-21.4) − 1×(0.0) ≈ -252 ± 2 kcal/mol

ThF4 + Fe: no products of lower energy found

InBr3 + Co: no products of lower energy found

ThBr4 + WBr6: no products of lower energy found

LiI + Al: no products of lower energy found

PdSe + WSe2: no products of lower energy found

4 PI3 + 3 Ti -> 4 P + 3 TiI4
Formation energies (kcal/mol): PI3 -5.6; Ti 0.0; P 0.0; TiI4 -92.7.
ΔE = 4×(0.0) + 3×(-92.7) − 4×(-5.6) − 3×(0.0) ≈ -256 ± 9 kcal/mol